Crystal structure (computed, machine-learned potential, ±1.2 kcal/mol per atom)

### MgY2Hg
Space group Fm-3m (No. 225), 16 atoms in the conventional cell
Cell: a = 7.419 Å
Y ×8 at 0.2500 0.7500 0.2500
Mg ×4 at 0.0000 0.5000 0.0000
Hg ×4 at 0.5000 0.5000 0.0000
Volume 102.1 Å³ per formula unit, formation energy -35 kcal/mol
Same arrangement of atoms: Ba2HgIn, LiLu2Ir, Pm2PdPt, MgHo2Al

---

Crystal structures (±0.05 eV per atom)

Mg2ZnHg
Space group Imm2 (No. 44), 8 atoms in the conventional cell
Cell: a = 3.256 Å, b = 8.046 Å, c = 6.198 Å
Mg ×4 at 0.5000 0.7047 0.6564
Zn ×2 at 0.0000 0.5000 0.9087
Hg ×2 at 0.5000 0.5000 0.2784
Volume 81.2 Å³ per formula unit, formation energy -0.34 eV per formula unit

---

MnHg
Space group Pm-3m (No. 221), 2 atoms in the conventional cell
Cell: a = 3.301 Å
Mn ×1 at 0.5000 0.5000 0.5000
Hg ×1 at 0.0000 0.0000 0.0000
Volume 36.0 Å³ per formula unit, formation energy -0.06 eV per formula unit

---

Mn3Hg
Space group Pm-3m (No. 221), 4 atoms in the conventional cell
Cell: a = 4.031 Å
Mn ×3 at 0.0000 0.5000 0.5000
Hg ×1 at 0.0000 0.0000 0.0000
Volume 65.5 Å³ per formula unit, formation energy 0.23 eV per formula unit

---

HgMn3N
Space group Pm-3m (No. 221), 5 atoms in the conventional cell
Cell: a = 4.077 Å
Mn ×3 at 0.0000 0.5000 0.5000
Hg ×1 at 0.0000 0.0000 0.0000
N ×1 at 0.5000 0.5000 0.5000
Volume 67.8 Å³ per formula unit, formation energy -1.45 eV per formula unit

---

Hg2Mn2O7
Space group Fd-3m (No. 227), 88 atoms in the conventional cell, origin choice 2
Cell: a = 9.888 Å
Mn ×16 at 0.0000 0.5000 0.0000
Hg ×16 at 0.7500 0.0000 0.7500
O ×48 at 0.0683 0.8750 0.3750
O ×8 at 0.8750 0.8750 0.8750
Volume 120.8 Å³ per formula unit, formation energy -11.40 eV per formula unit

---

HgMn2O4
Space group I4_1/amd (No. 141), 28 atoms in the conventional cell, origin choice 2
Cell: a = 5.841 Å, c = 9.861 Å
Mn ×8 at 0.0000 0.5000 0.0000
Hg ×4 at 0.0000 0.2500 0.3750
O ×16 at 0.7849 0.7500 0.0194
Volume 84.1 Å³ per formula unit, formation energy -11.15 eV per formula unit

---

Hg2MnS3
Space group P3m1 (No. 156), 6 atoms in the conventional cell
Cell: a = 4.090 Å, c = 9.958 Å
Mn ×1 at 0.6667 0.3333 0.6625
Hg ×1 at 0.3333 0.6667 0.9963
Hg ×1 at 0.0000 0.0000 0.3403
S ×1 at 0.3333 0.6667 0.2499
S ×1 at 0.0000 0.0000 0.5945
S ×1 at 0.6667 0.3333 0.9065
Volume 144.3 Å³ per formula unit, formation energy -3.14 eV per formula unit

---

MnHg2Te3
Space group P3m1 (No. 156), 6 atoms in the conventional cell
Cell: a = 4.547 Å, c = 11.047 Å
Mn ×1 at 0.6667 0.3333 0.6634
Hg ×1 at 0.3333 0.6667 0.9978
Hg ×1 at 0.0000 0.0000 0.3366
Te ×1 at 0.3333 0.6667 0.2505
Te ×1 at 0.0000 0.0000 0.5903
Te ×1 at 0.6667 0.3333 0.9115
Volume 197.8 Å³ per formula unit, formation energy -1.94 eV per formula unit